Relaxed crystal structures (calculated, ±5 kJ/mol per atom)

K2MgH4
Space group I4/mmm (No. 139), 14 atoms in the conventional cell
Cell: a = 3.978 Å, c = 13.390 Å
K ×4 at 0.0000 0.0000 0.6448; neighbours 9 H at 2.76–2.81 Å
Mg ×2 at 0.5000 0.5000 0.5000; neighbours 6 H at 1.99 Å
H ×4 at 0.5000 0.0000 0.0000; neighbours 2 Mg at 1.99 Å, 4 K at 2.78 Å
H ×4 at 0.0000 0.0000 0.8511; neighbours 1 Mg at 1.99 Å, 5 K at 2.76–2.81 Å
Volume 105.9 Å³ per formula unit, formation energy -229 kJ/mol
Same arrangement of atoms: Sr2RhO4, Rb2MgF4, Cs2MnF4, Sr2FeO4

---

KMgH3
Space group Pm-3m (No. 221), 5 atoms in the conventional cell
Cell: a = 3.964 Å
K ×1 at 0.0000 0.0000 0.0000; neighbours 12 H at 2.80 Å
Mg ×1 at 0.5000 0.5000 0.5000; neighbours 6 H at 1.98 Å
H ×3 at 0.5000 0.0000 0.5000; neighbours 2 Mg at 1.98 Å, 4 K at 2.80 Å
Volume 62.3 Å³ per formula unit, formation energy -169 kJ/mol
Same arrangement of atoms: HgGeO3, YbPuO3, KCuCl3, LiTmO3

* * *

Relaxed crystal structure (±0.05 eV per atom)

K2MgMn2H2P6O20
Space group P1 (No. 1), 33 atoms in the conventional cell
Cell: a = 6.691 Å, b = 7.112 Å, c = 9.421 Å, α = 73.56 °, β = 78.52 °, γ = 74.65 °
K ×1 at 0.1502 0.7617 0.4775; neighbours 10 O at 2.65–3.54 Å
K ×1 at 0.6020 0.4251 0.7035; neighbours 8 O at 2.56–3.47 Å
Mg ×1 at 0.5107 0.5375 0.0602; neighbours 5 O at 1.99–2.11 Å
Mn ×1 at 0.9979 0.4656 0.9949; neighbours 7 O at 2.06–2.39 Å
Mn ×1 at 0.5175 0.0050 0.5014; neighbours 6 O at 2.10–2.26 Å
P ×1 at 0.2923 0.1495 0.1886; neighbours 4 O at 1.49–1.65 Å
P ×1 at 0.1694 0.2981 0.6936; neighbours 4 O at 1.50–1.64 Å
P ×1 at 0.2004 0.8655 0.8257; neighbours 4 O at 1.48–1.60 Å
P ×1 at 0.8361 0.1118 0.1873; neighbours 4 O at 1.48–1.58 Å
P ×1 at 0.7782 0.6951 0.2733; neighbours 4 O at 1.49–1.62 Å
P ×1 at 0.7615 0.8356 0.7997; neighbours 4 O at 1.48–1.62 Å
H ×1 at 0.9845 0.4779 0.4331; neighbours 1 O at 1.01 Å
H ×1 at 0.5537 0.0014 0.9723; neighbours 1 O at 1.05 Å
O ×1 at 0.0697 0.1360 0.1467; neighbours 2 P at 1.58–1.65 Å, 1 Mn at 2.36 Å, 1 K at 3.51 Å
O ×1 at 0.9913 0.3885 0.6032; neighbours 1 P at 1.50 Å, 2 K at 2.56–2.96 Å
O ×1 at 0.2887 0.3707 0.1075; neighbours 1 P at 1.54 Å, 1 Mg at 2.04 Å, 1 Mn at 2.26 Å
O ×1 at 0.1129 0.0953 0.8116; neighbours 2 P at 1.56–1.64 Å
O ×1 at 0.2759 0.1052 0.3549; neighbours 1 P at 1.50 Å, 1 Mn at 2.18 Å, 1 K at 2.67 Å
O ×1 at 0.1799 0.4210 0.7987; neighbours 1 P at 1.52 Å, 1 Mn at 2.06 Å, 2 K at 2.79–3.30 Å
O ×1 at 0.3788 0.2441 0.6027; neighbours 1 P at 1.51 Å, 1 Mn at 2.10 Å, 2 K at 2.66–3.54 Å
O ×1 at 0.2925 0.7631 0.9659; neighbours 1 P at 1.48 Å, 1 Mg at 1.99 Å
O ×1 at 0.4515 0.9995 0.1191; neighbours 1 P at 1.49 Å
O ×1 at 0.7504 0.1237 0.3426; neighbours 1 P at 1.48 Å, 1 Mn at 2.11 Å, 1 K at 3.35 Å
O ×1 at 0.3257 0.8274 0.6824; neighbours 1 P at 1.50 Å, 1 Mn at 2.22 Å, 2 K at 2.65–2.94 Å
O ×1 at 0.6247 0.0126 0.8614; neighbours 1 H at 1.05 Å, 1 P at 1.53 Å, 1 K at 2.87 Å
O ×1 at 0.7367 0.2715 0.0628; neighbours 1 P at 1.50 Å, 1 Mg at 2.08 Å, 1 Mn at 2.39 Å, 1 K at 3.47 Å
O ×1 at 0.6132 0.7371 0.3993; neighbours 1 P at 1.49 Å, 1 Mn at 2.26 Å, 2 K at 3.01–3.09 Å
O ×1 at 0.7299 0.5964 0.1651; neighbours 1 P at 1.51 Å, 1 Mg at 2.11 Å, 1 Mn at 2.34 Å
O ×1 at 0.7835 0.8907 0.6341; neighbours 1 P at 1.48 Å, 1 Mn at 2.22 Å, 1 K at 2.68 Å
O ×1 at 0.8555 0.8931 0.1688; neighbours 2 P at 1.58–1.62 Å
O ×1 at 0.7079 0.6336 0.8757; neighbours 1 P at 1.51 Å, 1 Mg at 2.03 Å, 1 Mn at 2.31 Å, 1 K at 2.78 Å
O ×1 at 0.9898 0.5714 0.3298; neighbours 1 H at 1.01 Å, 1 P at 1.56 Å, 1 K at 2.71 Å
O ×1 at 0.9871 0.7892 0.8565; neighbours 2 P at 1.60–1.62 Å, 1 Mn at 2.29 Å
Volume 410.9 Å³ per formula unit, formation energy -79.40 eV per formula unit